## Bond lengths by coordination number (calculated, from a machine-learned potential)

| bond | neighbours | average length, median (Å) | average length, middle 80% (Å) | crystals | example |
| --- | --- | --- | --- | --- | --- |
| Cr(V)–O | 4 | 1.70 | 1.64–1.72 | 55 | Sr2Cr2O7 |
| Mo(V)–O | 4 | 1.83 | 1.77–1.84 | 7 | Rb3NaMgMo2O8 |
| W(V)–O | 4 | 1.81 | 1.78–1.90 | 6 | Rb4MgW2O8 |

* * *

| bond | neighbours | average length, median (Å) | average length, middle 80% (Å) | crystals | example |
| --- | --- | --- | --- | --- | --- |
| Cr(V)–O | 6 | 1.88 | 1.84–1.98 | 26 | KCr3O8 |
| Mo(V)–O | 6 | 1.96 | 1.93–1.99 | 35 | La3MoO7 |
| W(V)–O | 6 | 1.96 | 1.93–1.99 | 49 | WPO5 |

* * *

bond,neighbours,"average length, median (Å)","average length, middle 80% (Å)",crystals,example
Cr–S,4,2.36,2.19–2.41,12,CuCr4InS8
Mo–S,4,2.21,2.19–2.36,12,AgMoH4NS4
W–S,4,2.20,2.19–2.40,15,WH12C2N2S4

* * *

bond: Cr–Se, Mo–Se, W–Se
neighbours: 6, 6, 6
average length, median (Å): 2.53, 2.53, 2.53
average length, middle 80% (Å): 2.50–2.58, 2.51–2.55, 2.51–2.55
crystals: 117, 427, 399
example: Cr7Se10, MoWTe2Se2, MoWTeSe2S